Polymorphs of Ba3MgWO6 (computed, ±7 meV/atom)

1) P1, 181.1 Å³ per formula unit, relative energy 62 meV/atom; a = 5.635 Å, b = 5.978 Å, c = 6.197 Å, α = 108.8 °, β = 99.6 °, γ = 107.0 °
   Ba: 6 to 8 O at 2.42–3.40 Å
   Mg: 5 O at 1.99–2.13 Å
   W: 6 O at 1.89–2.23 Å
   O: 0 to 1 Mg at 1.99–2.13 Å, 1 W at 1.89–2.23 Å, 3 to 5 Ba at 2.42–3.40 Å
2) R3m, 202.3 Å³ per formula unit, relative energy 0 meV/atom; a = 5.911 Å, c = 20.049 Å
   Ba: 6 to 9 O at 2.63–2.99 Å
   Mg: 3 O at 2.03 Å
   W: 6 O at 1.85–2.06 Å
   O: 1 W at 1.85–2.06 Å, 4 Ba at 2.63–2.99 Å, 0 to 1 Mg at 2.03 Å
3) P1, 179.0 Å³ per formula unit, relative energy 89 meV/atom; a = 5.684 Å, b = 5.894 Å, c = 6.817 Å, α = 65.0 °, β = 88.1 °, γ = 62.1 °
   Ba: 6 to 9 O at 2.53–3.46 Å
   Mg: 5 O at 1.99–2.27 Å
   W: 6 O at 1.95–2.21 Å
   O: 0 to 1 Mg at 1.99–2.27 Å, 1 W at 1.95–2.21 Å, 3 to 4 Ba at 2.53–3.46 Å

* * *

Polymorphs of Ba3MgZnNb2O9

1) C2/m, 225.3 Å³ per formula unit, energy above the lowest 136 meV/atom
   Ba: 10 to 12 O at 2.68–3.55 Å
   Mg: 6 O at 2.01–2.27 Å
   Nb: 6 O at 1.96–2.12 Å
   Zn: 4 O at 2.02 Å
   O: 0 to 1 Mg at 2.01–2.27 Å, 0 to 1 Zn at 2.02 Å, 1 to 2 Nb at 1.96–2.12 Å, 3 to 4 Ba at 2.68–3.55 Å

2) P1, 232.7 Å³ per formula unit, energy above the lowest 183 meV/atom
   Ba: 9 to 10 O at 2.52–3.28 Å
   Mg: 5 O at 1.96–2.10 Å
   Nb: 5 to 6 O at 1.89–2.22 Å
   Zn: 5 O at 1.96–2.26 Å
   O: 1 to 2 Nb at 1.89–2.22 Å, 0 to 1 Zn at 1.96–2.26 Å, 2 to 4 Ba at 2.52–3.28 Å, 0 to 1 Mg at 1.96–2.10 Å

3) P3m1, 269.2 Å³ per formula unit, energy above the lowest 0 meV/atom
   Ba: 9 to 12 O at 2.78–2.88 Å
   Mg: 3 O at 1.97 Å
   Nb: 6 O at 1.88–2.13 Å
   Zn: 3 O at 2.09 Å
   O: 1 to 2 Nb at 1.88–2.13 Å, 0 to 1 Zn at 2.09 Å, 3 to 4 Ba at 2.78–2.88 Å, 0 to 1 Mg at 1.97 Å

* * *

Polymorphs of Ba3Nb2N4 (±1.4 kcal/mol)

a) Pnna, 177.7 Å³ per formula unit, relative energy 0.0 kcal/mol; a = 6.291 Å, b = 10.926 Å, c = 10.341 Å
   Ba (0.618, 0.160, 0.421): 6 N at 2.78–3.49 Å
   Ba (0.750, 0.500, 0.400): 6 N at 2.95–3.13 Å
   Nb (0.750, 0.500, 0.737): 4 N at 2.00–2.01 Å, 2 Nb at 2.84 Å
   Nb (0.629, 0.250, 0.750): 4 N at 2.06–2.15 Å, 2 Nb at 2.84 Å
   N (0.829, 0.351, 0.633): 2 Nb at 2.01–2.06 Å, 5 Ba at 2.83–3.49 Å
   N (0.512, 0.418, 0.831): 2 Nb at 2.00–2.15 Å, 4 Ba at 2.78–3.05 Å
b) C2/c, 218.4 Å³ per formula unit, relative energy 0.9 kcal/mol; a = 17.607 Å, b = 8.499 Å, c = 6.195 Å, β = 109.6 °
   Ba (0.639, 0.345, 0.867): 5 N at 2.70–3.49 Å
   Ba (0.000, 0.729, 0.250): 2 N at 2.91 Å
   Nb (0.787, 0.392, 0.593): 4 N at 1.95–2.06 Å, 1 Nb at 2.80 Å
   N (0.668, 0.323, 0.452): 2 Nb at 2.04–2.06 Å, 4 Ba at 2.79–3.49 Å
   N (0.801, 0.425, 0.915): 2 Nb at 1.95–1.97 Å, 2 Ba at 2.70–2.86 Å

* * *

Polymorphs of Ba3NiSb2O9 (±2 kcal/mol)

a) P6_3/mmc, 209.9 Å³ per formula unit, relative energy 0.0 kcal/mol; a = 5.811 Å, c = 14.358 Å
   Ba: 12 O at 2.91–2.98 Å
   Ni: 6 O at 2.08 Å
   Sb: 6 O at 1.92–2.06 Å
   O: 1 to 2 Sb at 1.92–2.06 Å, 4 Ba at 2.91–2.98 Å, 0 to 1 Ni at 2.08 Å

b) P6_3mc, 204.7 Å³ per formula unit, relative energy 2.9 kcal/mol; a = 5.757 Å, c = 14.263 Å
   Ba: 12 O at 2.75–3.19 Å
   Ni: 6 O at 2.03–2.14 Å
   Sb: 6 O at 1.92–2.05 Å
   O: 1 to 2 Sb at 1.92–2.05 Å, 4 Ba at 2.75–3.19 Å, 0 to 1 Ni at 2.03–2.14 Å

* * *

Polymorphs of Ba3Os2N4 (±6 kJ/mol)

1) C2/c, 160.1 Å³ per formula unit, energy above the lowest 209.9 kJ/mol
   Ba: 6 to 7 N at 2.70–3.26 Å
   Os: 4 N at 1.96–2.08 Å, 1 Os at 2.52 Å
   N: 2 Os at 1.96–2.08 Å, 5 Ba at 2.70–3.26 Å
2) P2_1/c, 163.1 Å³ per formula unit, energy above the lowest 0.0 kJ/mol
   Ba: 5 to 6 N at 2.58–3.09 Å
   Os: 4 N at 1.96–2.09 Å, 1 Os at 2.59 Å
   N: 2 Os at 1.96–2.09 Å, 4 Ba at 2.58–3.09 Å

* * *

Polymorphs of Ba3PN (±0.8 kcal/mol)

A) Cm, 181.1 Å³ per formula unit, energy above the lowest 15.0 kcal/mol; a = 15.066 Å, b = 4.233 Å, c = 6.230 Å, β = 114.3 °
   Ba (0.714, 0.000, 0.580): 2 N at 2.61–3.67 Å, 2 P at 3.07 Å
   Ba (0.615, 0.500, 0.005): 2 N at 2.76 Å, 2 P at 3.22–3.24 Å
   Ba (0.380, 0.000, 0.281): 2 N at 2.87 Å, 2 P at 3.18 Å
   P (0.553, 0.500, 0.442): 6 Ba at 3.07–3.24 Å
   N (0.741, 0.000, 0.192): 6 Ba at 2.61–3.67 Å

B) Cm, 155.8 Å³ per formula unit, energy above the lowest 0.0 kcal/mol; a = 7.382 Å, b = 7.381 Å, c = 5.721 Å, β = 90.4 °
   Ba (0.497, 0.000, 0.975): 2 N at 2.45–3.27 Å, 4 P at 3.71–3.76 Å
   Ba (0.252, 0.252, 0.453): 2 N at 2.64–2.68 Å, 2 P at 3.40 Å
   P (0.001, 0.000, 0.072): 8 Ba at 3.40–3.76 Å
   N (0.497, 0.000, 0.547): 6 Ba at 2.45–3.27 Å